Crystal structures (computed, ±0.05 eV/atom)

### SrCa7Mn7CrO24
Space group P1 (No. 1), 160 atoms in the conventional cell
Cell: a = 10.525 Å, b = 10.573 Å, c = 14.900 Å, α = 90.03 °, β = 90.01 °, γ = 90.07 °
Sr: neighbours 12 O at 2.39–3.07 Å
Ca: neighbours 10 to 12 O at 2.30–3.15 Å
Mn: neighbours 6 O at 1.86–1.93 Å
Cr: neighbours 6 O at 1.86–1.96 Å
O: neighbours 0 to 2 Cr at 1.86–1.96 Å, 1 to 4 Ca at 2.30–3.15 Å, 0 to 3 Sr at 2.39–3.07 Å, 0 to 2 Mn at 1.86–1.93 Å
Volume 414.5 Å³ per formula unit, formation energy -2.544 eV/atom

### SrCa7Mn6Cr2O24
Space group P1 (No. 1), 160 atoms in the conventional cell
Cell: a = 10.530 Å, b = 10.597 Å, c = 14.888 Å, α = 90.00 °, β = 90.02 °, γ = 90.01 °
Sr: neighbours 12 O at 2.40–3.07 Å
Ca: neighbours 10 to 12 O at 2.31–3.15 Å
Mn: neighbours 6 O at 1.86–1.93 Å
Cr: neighbours 6 O at 1.83–1.98 Å
O: neighbours 0 to 2 Cr at 1.83–1.98 Å, 1 to 4 Ca at 2.31–3.15 Å, 0 to 3 Sr at 2.40–3.07 Å, 0 to 2 Mn at 1.86–1.93 Å
Volume 415.3 Å³ per formula unit, formation energy -2.556 eV/atom

### SrCa7Mn7CrO21
Space group P1 (No. 1), 37 atoms in the conventional cell
Cell: a = 7.582 Å, b = 7.595 Å, c = 7.607 Å, α = 89.66 °, β = 89.99 °, γ = 89.83 °
Sr ×1 at 0.2558 0.7396 0.7515; neighbours 10 O at 2.49–3.23 Å
Ca ×1 at 0.2525 0.2630 0.7126; neighbours 10 O at 2.32–3.12 Å
Ca ×1 at 0.7500 0.7461 0.7595; neighbours 10 O at 2.30–3.15 Å
Ca ×1 at 0.7374 0.2718 0.7123; neighbours 10 O at 2.43–3.11 Å
Ca ×1 at 0.2537 0.7200 0.2516; neighbours 9 O at 2.27–3.06 Å
Ca ×1 at 0.2765 0.2622 0.2578; neighbours 9 O at 2.36–2.96 Å
Ca ×1 at 0.7390 0.7509 0.2699; neighbours 8 O at 2.30–2.95 Å
Ca ×1 at 0.7444 0.2959 0.2430; neighbours 8 O at 2.31–2.93 Å
Mn ×1 at 0.0010 0.4838 0.0004; neighbours 5 O at 1.89–2.09 Å
Mn ×1 at 0.4994 0.9853 0.0056; neighbours 6 O at 1.91–2.40 Å
Mn ×1 at 0.5012 0.4948 0.9944; neighbours 6 O at 1.87–2.01 Å
Mn ×1 at 0.9944 0.0136 0.5043; neighbours 5 O at 1.89–2.05 Å
Mn ×1 at 0.9950 0.5167 0.4920; neighbours 6 O at 1.95–2.00 Å
Mn ×1 at 0.4985 0.0063 0.4953; neighbours 5 O at 1.90–1.95 Å
Mn ×1 at 0.5015 0.4988 0.4945; neighbours 5 O at 1.87–1.93 Å
Cr ×1 at 0.0010 0.0266 0.9907; neighbours 4 O at 1.73–1.75 Å
O ×1 at 0.0121 0.2263 0.0992; neighbours 1 Cr at 1.73 Å, 1 Mn at 2.09 Å, 2 Ca at 2.36 Å
O ×1 at 0.5127 0.7372 0.9549; neighbours 2 Mn at 1.87–1.93 Å, 3 Ca at 2.33–2.99 Å, 1 Sr at 2.49 Å
O ×1 at 0.4977 0.2344 0.0417; neighbours 2 Mn at 1.91–2.01 Å, 4 Ca at 2.36–3.12 Å
O ×1 at 0.0383 0.7688 0.5005; neighbours 2 Mn at 1.89–1.95 Å, 3 Ca at 2.53–2.95 Å, 1 Sr at 2.53 Å
O ×1 at 0.9532 0.2648 0.4722; neighbours 2 Mn at 1.95 Å, 4 Ca at 2.37–2.94 Å
O ×1 at 0.5391 0.2527 0.4629; neighbours 2 Mn at 1.91 Å, 4 Ca at 2.31–2.89 Å
O ×1 at 0.9980 0.0777 0.7657; neighbours 1 Cr at 1.75 Å, 1 Mn at 2.05 Å, 3 Ca at 2.42–3.15 Å, 1 Sr at 3.23 Å
O ×1 at 0.0241 0.5006 0.7524; neighbours 2 Mn at 1.90–2.00 Å, 3 Ca at 2.52–2.81 Å, 1 Sr at 2.53 Å
O ×1 at 0.4872 0.0188 0.7517; neighbours 2 Mn at 1.95 Å, 3 Ca at 2.58–2.87 Å, 1 Sr at 2.76 Å
O ×1 at 0.4731 0.4710 0.7447; neighbours 2 Mn at 1.92 Å, 3 Ca at 2.32–2.97 Å, 1 Sr at 2.62 Å
O ×1 at 0.9687 0.5546 0.2365; neighbours 2 Mn at 1.89–1.97 Å, 3 Ca at 2.30–2.60 Å
O ×1 at 0.4886 0.9338 0.2565; neighbours 2 Mn at 1.90–1.95 Å, 3 Ca at 2.35–2.96 Å
O ×1 at 0.5254 0.5356 0.2452; neighbours 2 Mn at 1.92–1.94 Å, 4 Ca at 2.31–2.81 Å
O ×1 at 0.1937 0.9086 0.0258; neighbours 1 Cr at 1.73 Å, 1 Ca at 2.27 Å, 1 Mn at 2.40 Å, 1 Sr at 2.50 Å
O ×1 at 0.2511 0.5027 0.0273; neighbours 2 Mn at 1.91 Å, 3 Ca at 2.38–3.02 Å, 1 Sr at 2.76 Å
O ×1 at 0.8016 0.9192 0.0251; neighbours 1 Cr at 1.74 Å, 2 Ca at 2.30–2.45 Å, 1 Mn at 2.35 Å
O ×1 at 0.7515 0.4721 0.9630; neighbours 2 Mn at 1.92 Å, 3 Ca at 2.45–2.59 Å
O ×1 at 0.2442 0.0464 0.4848; neighbours 2 Mn at 1.92–1.95 Å, 3 Ca at 2.39–3.06 Å, 1 Sr at 3.08 Å
O ×1 at 0.2536 0.4886 0.4702; neighbours 2 Mn at 1.89–1.98 Å, 3 Ca at 2.37–2.51 Å, 1 Sr at 2.87 Å
O ×1 at 0.7452 0.9545 0.5081; neighbours 2 Mn at 1.91–1.94 Å, 3 Ca at 2.39–2.87 Å
O ×1 at 0.7396 0.5563 0.5260; neighbours 2 Mn at 1.87–1.98 Å, 4 Ca at 2.30–2.93 Å
Volume 438.0 Å³ per formula unit, formation energy -2.565 eV/atom

### Ca3CrN3
Space group Cmcm (No. 63), 28 atoms in the conventional cell
Cell: a = 8.470 Å, b = 10.221 Å, c = 5.003 Å
Ca ×8 at 0.2832 0.1175 0.7500; neighbours 5 N at 2.40–2.71 Å
Ca ×4 at 0.5000 0.6079 0.2500; neighbours 5 N at 2.37–2.60 Å
Cr ×4 at 0.5000 0.1934 0.2500; neighbours 3 N at 1.77–1.86 Å
N ×8 at 0.3063 0.1278 0.2500; neighbours 1 Cr at 1.77 Å, 5 Ca at 2.51–2.71 Å
N ×4 at 0.5000 0.6245 0.7500; neighbours 1 Cr at 1.86 Å, 5 Ca at 2.37–2.51 Å
Volume 108.3 Å³ per formula unit, formation energy -0.936 eV/atom